# Relaxed crystal structures (calculated, ±0.7 kcal/mol per atom)

Co3SnP4O16
Space group Pm (No. 6), 24 atoms in the conventional cell
Cell: a = 4.781 Å, b = 5.771 Å, c = 9.735 Å, β = 90.34 °
Co ×1 at 0.0549 0.5000 0.7296; neighbours 6 O at 1.83–2.12 Å
Co ×1 at 0.4351 0.5000 0.2236; neighbours 6 O at 1.95–2.23 Å
Co ×1 at 0.5731 0.0000 0.7714; neighbours 6 O at 1.93–2.12 Å
Sn ×1 at 0.9398 0.0000 0.2776; neighbours 6 O at 1.98–2.12 Å
P ×1 at 0.1278 0.0000 0.5951; neighbours 4 O at 1.51–1.55 Å
P ×1 at 0.3691 0.0000 0.0846; neighbours 4 O at 1.50–1.57 Å
P ×1 at 0.6084 0.5000 0.9064; neighbours 4 O at 1.49–1.57 Å
P ×1 at 0.8972 0.5000 0.4156; neighbours 4 O at 1.49–1.57 Å
O ×1 at 0.1927 0.0000 0.4405; neighbours 1 P at 1.54 Å, 1 Sn at 1.99 Å
O ×2 at 0.2760 0.7931 0.6659; neighbours 1 P at 1.55 Å, 2 Co at 2.09–2.12 Å
O ×1 at 0.2028 0.5000 0.3877; neighbours 1 P at 1.49 Å, 1 Co at 1.95 Å
O ×1 at 0.2943 0.5000 0.8775; neighbours 1 P at 1.53 Å, 1 Co at 1.83 Å
O ×2 at 0.2164 0.7960 0.1594; neighbours 1 P at 1.57 Å, 1 Co at 2.10 Å, 1 Sn at 2.12 Å
O ×1 at 0.3273 0.0000 0.9320; neighbours 1 P at 1.50 Å, 1 Co at 1.96 Å
O ×1 at 0.6655 0.5000 0.0572; neighbours 1 P at 1.49 Å, 1 Co at 1.96 Å
O ×2 at 0.7540 0.2920 0.8312; neighbours 1 P at 1.57 Å, 2 Co at 1.98–2.12 Å
O ×1 at 0.6800 0.0000 0.1180; neighbours 1 P at 1.52 Å, 1 Sn at 1.98 Å
O ×1 at 0.8141 0.0000 0.6135; neighbours 1 P at 1.51 Å, 1 Co at 1.93 Å
O ×2 at 0.7426 0.2914 0.3441; neighbours 1 P at 1.57 Å, 1 Sn at 2.04 Å, 1 Co at 2.23 Å
O ×1 at 0.8399 0.5000 0.5688; neighbours 1 P at 1.52 Å, 1 Co at 1.87 Å
Volume 268.6 Å³ per formula unit, formation energy -1133 kcal/mol

SrCo2P2O8
Space group P-1 (No. 2), 26 atoms in the conventional cell
Cell: a = 5.007 Å, b = 8.622 Å, c = 9.219 Å, α = 114.18 °, β = 103.00 °, γ = 93.09 °
Sr ×2 at 0.2257 0.7329 0.0526; neighbours 8 O at 2.51–2.88 Å
Co ×2 at 0.8399 0.0808 0.2923; neighbours 4 O at 1.93–1.98 Å
Co ×2 at 0.3774 0.6048 0.4105; neighbours 5 O at 1.96–2.43 Å
P ×2 at 0.8947 0.7191 0.3112; neighbours 4 O at 1.53–1.56 Å
P ×2 at 0.6928 0.7923 0.8129; neighbours 4 O at 1.51–1.56 Å
O ×2 at 0.9909 0.8794 0.2925; neighbours 1 P at 1.53 Å, 1 Co at 1.93 Å, 1 Sr at 2.63 Å
O ×2 at 0.9789 0.5640 0.1838; neighbours 1 P at 1.53 Å, 1 Co at 2.43 Å, 2 Sr at 2.55–2.65 Å
O ×2 at 0.5838 0.7015 0.2989; neighbours 1 P at 1.53 Å, 1 Co at 1.98 Å, 1 Sr at 2.68 Å
O ×2 at 0.0703 0.7326 0.4803; neighbours 1 P at 1.56 Å, 2 Co at 1.98–2.01 Å
O ×2 at 0.5763 0.6348 0.6400; neighbours 1 P at 1.56 Å, 2 Co at 1.96–2.03 Å
O ×2 at 0.9915 0.1647 0.1578; neighbours 1 P at 1.54 Å, 1 Co at 1.93 Å, 1 Sr at 2.51 Å
O ×2 at 0.4403 0.0556 0.1998; neighbours 1 P at 1.54 Å, 1 Co at 1.95 Å, 1 Sr at 2.58 Å
O ×2 at 0.6436 0.7456 0.9464; neighbours 1 P at 1.51 Å, 2 Sr at 2.52–2.88 Å
Volume 174.5 Å³ per formula unit, formation energy -742 kcal/mol

SrCo3P4O14
Space group P2_1/c (No. 14), 44 atoms in the conventional cell
Cell: a = 7.452 Å, b = 7.681 Å, c = 9.465 Å, β = 111.95 °
Sr ×2 at 0.5000 0.5000 0.5000; neighbours 10 O at 2.55–3.33 Å
Co ×2 at 0.0000 0.5000 0.5000; neighbours 6 O at 2.07–2.14 Å
Co ×4 at 0.1867 0.6249 0.0280; neighbours 6 O at 2.07–2.21 Å
P ×4 at 0.1128 0.2045 0.3062; neighbours 4 O at 1.51–1.59 Å
P ×4 at 0.3969 0.5582 0.7983; neighbours 4 O at 1.51–1.60 Å
O ×4 at 0.6222 0.1801 0.5835; neighbours 1 P at 1.51 Å, 1 Co at 2.11 Å, 1 Sr at 2.64 Å
O ×4 at 0.8425 0.6233 0.6115; neighbours 1 P at 1.51 Å, 1 Co at 2.08 Å, 1 Sr at 2.55 Å
O ×4 at 0.3184 0.3713 0.8221; neighbours 2 P at 1.59 Å, 1 Sr at 3.33 Å
O ×4 at 0.9728 0.5773 0.1133; neighbours 1 P at 1.52 Å, 2 Co at 2.07–2.10 Å
O ×4 at 0.2709 0.6167 0.6357; neighbours 1 P at 1.54 Å, 2 Co at 2.14–2.21 Å, 1 Sr at 2.65 Å
O ×4 at 0.0020 0.2120 0.1353; neighbours 1 P at 1.52 Å, 2 Co at 2.07 Å
O ×4 at 0.5991 0.5186 0.8059; neighbours 1 P at 1.51 Å, 1 Co at 2.09 Å, 1 Sr at 2.71 Å
Volume 251.2 Å³ per formula unit, formation energy -1233 kcal/mol